Crystal structures (computed, ±3 kJ/mol per atom)

Fe2OF3
Space group Amm2 (No. 38), 60 atoms in the conventional cell
Cell: a = 15.325 Å, b = 6.790 Å, c = 6.539 Å
Fe ×2; neighbours 1 O at 1.92 Å, 5 F at 2.08 Å
Fe ×4; neighbours 1 O at 1.93 Å, 5 F at 2.06–2.09 Å
Fe ×4; neighbours 1 O at 1.94 Å, 5 F at 2.04–2.09 Å
Fe ×4; neighbours 2 O at 1.90 Å, 4 F at 1.99–2.08 Å
Fe ×2; neighbours 2 O at 1.87 Å, 4 F at 1.99–2.14 Å
Fe ×4; neighbours 2 O at 1.87 Å, 4 F at 1.99–2.15 Å
O ×4; neighbours 3 Fe at 1.87–1.93 Å
O ×4; neighbours 3 Fe at 1.87–1.94 Å
O ×2; neighbours 3 Fe at 1.90–1.92 Å
F ×8; neighbours 3 Fe at 1.99–2.08 Å
F ×8; neighbours 3 Fe at 1.99–2.09 Å
F ×4; neighbours 3 Fe at 1.99–2.09 Å
F ×2; neighbours 3 Fe at 2.08 Å
F ×4; neighbours 3 Fe at 2.06–2.15 Å
F ×4; neighbours 3 Fe at 2.04–2.15 Å
Volume 68.0 Å³ per formula unit, formation energy −1305 kJ/mol

LiMn4P3O12
Space group R3c (No. 161), 120 atoms in the conventional cell
Cell: a = 8.497 Å, c = 24.889 Å
Li ×6; neighbours 6 O at 1.91–2.42 Å
Mn ×18; neighbours 5 O at 2.07–2.34 Å
Mn ×6; neighbours 6 O at 2.19–2.29 Å
P ×18; neighbours 4 O at 1.52–1.55 Å
O ×18; neighbours 1 P at 1.55 Å, 2 Mn at 2.13–2.19 Å
O ×18; neighbours 1 P at 1.55 Å, 2 Mn at 2.10–2.29 Å
O ×18; neighbours 1 P at 1.53 Å, 2 Mn at 2.07–2.34 Å, 1 Li at 2.42 Å
O ×18; neighbours 1 P at 1.52 Å, 1 Li at 1.91 Å, 1 Mn at 2.07 Å
Volume 259.4 Å³ per formula unit, formation energy −4776 kJ/mol

MgHo5Mo2O12
Space group C2/m (No. 12), 40 atoms in the conventional cell
Cell: a = 12.365 Å, b = 5.791 Å, c = 7.202 Å, β = 106.52 °
Ho ×4; neighbours 7 O at 2.23–2.49 Å
Ho ×4; neighbours 7 O at 2.18–2.43 Å
Ho ×2; neighbours 6 O at 2.27 Å
Mg ×2; neighbours 6 O at 1.97–2.16 Å
Mo ×4; neighbours 6 O at 2.04–2.10 Å, 1 Mo at 2.63 Å
O ×8; neighbours 1 Mo at 2.04 Å, 3 Ho at 2.18–2.31 Å
O ×8; neighbours 1 Mg at 2.16 Å, 4 Ho at 2.27–2.43 Å
O ×4; neighbours 2 Mo at 2.07 Å, 1 Ho at 2.27 Å
O ×4; neighbours 1 Mg at 1.97 Å, 2 Mo at 2.10 Å, 2 Ho at 2.37–2.49 Å
Volume 247.2 Å³ per formula unit, formation energy −6258 kJ/mol

AlPO4
Space group P-1 (No. 2), 48 atoms in the conventional cell
Cell: a = 8.744 Å, b = 8.764 Å, c = 12.750 Å, α = 71.22 °, β = 70.33 °, γ = 75.09 °
Al ×2; neighbours 4 O at 1.73 Å
Al ×2; neighbours 4 O at 1.72–1.75 Å
Al ×2; neighbours 4 O at 1.74 Å
Al ×2; neighbours 4 O at 1.72–1.75 Å
P ×2; neighbours 4 O at 1.52 Å
P ×2; neighbours 4 O at 1.52 Å
P ×2; neighbours 4 O at 1.52 Å
P ×2; neighbours 4 O at 1.51 Å
O ×2; neighbours 1 P at 1.52 Å, 1 Al at 1.73 Å
O ×2; neighbours 1 P at 1.52 Å, 1 Al at 1.72 Å
O ×2; neighbours 1 P at 1.52 Å, 1 Al at 1.73 Å
O ×2; neighbours 1 P at 1.52 Å, 1 Al at 1.74 Å
O ×2; neighbours 1 P at 1.52 Å, 1 Al at 1.73 Å
O ×2; neighbours 1 P at 1.53 Å, 1 Al at 1.75 Å
O ×2; neighbours 1 P at 1.52 Å, 1 Al at 1.73 Å
O ×2; neighbours 1 P at 1.52 Å, 1 Al at 1.74 Å
O ×2; neighbours 1 P at 1.52 Å, 1 Al at 1.74 Å
O ×2; neighbours 1 P at 1.52 Å, 1 Al at 1.74 Å
O ×2; neighbours 1 P at 1.51 Å, 1 Al at 1.72 Å
O ×2; neighbours 1 P at 1.52 Å, 1 Al at 1.74 Å
O ×2; neighbours 1 P at 1.52 Å, 1 Al at 1.74 Å
O ×2; neighbours 1 P at 1.52 Å, 1 Al at 1.73 Å
O ×2; neighbours 1 P at 1.53 Å, 1 Al at 1.75 Å
O ×2; neighbours 1 P at 1.53 Å, 1 Al at 1.74 Å
Volume 107.3 Å³ per formula unit, formation energy −1724 kJ/mol